Crystal structures (calculated, ±0.05 eV per atom)

### Pb4In3Bi7S18
Space group P2_1/m (No. 11), 64 atoms in the conventional cell
Cell: a = 18.992 Å, b = 3.940 Å, c = 20.815 Å, β = 95.24 °
In ×2 at 0.6351 0.7500 0.2182; neighbours 6 S at 2.59–2.69 Å
In ×2 at 0.4482 0.7500 0.9340; neighbours 6 S at 2.57–2.71 Å
In ×2 at 0.7211 0.2500 0.3594; neighbours 6 S at 2.53–2.68 Å
Bi ×2 at 0.9795 0.2500 0.0567; neighbours 6 S at 2.73–3.33 Å
Bi ×2 at 0.9265 0.7500 0.7397; neighbours 6 S at 2.61–3.34 Å
Bi ×2 at 0.9543 0.7500 0.4130; neighbours 6 S at 2.67–3.01 Å
Bi ×2 at 0.7684 0.7500 0.0387; neighbours 6 S at 2.68–3.01 Å
Bi ×2 at 0.5977 0.7500 0.4997; neighbours 7 S at 2.72–3.38 Å
Bi ×2 at 0.8296 0.2500 0.8757; neighbours 6 S at 2.66–2.95 Å
Bi ×2 at 0.7275 0.2500 0.6965; neighbours 6 S at 2.69–2.90 Å
Pb ×2 at 0.6311 0.7500 0.8610; neighbours 8 S at 2.89–3.46 Å
Pb ×2 at 0.1463 0.2500 0.7611; neighbours 7 S at 2.78–3.38 Å
Pb ×2 at 0.1926 0.2500 0.4562; neighbours 7 S at 2.83–3.17 Å
Pb ×2 at 0.5165 0.7500 0.6869; neighbours 7 S at 2.78–3.36 Å
S ×2 at 0.3578 0.2500 0.9078; neighbours 3 In at 2.64 Å, 1 Bi at 2.73 Å
S ×2 at 0.9715 0.2500 0.8284; neighbours 5 Bi at 2.78–3.17 Å
S ×2 at 0.1211 0.2500 0.0430; neighbours 6 Bi at 2.71–3.33 Å
S ×2 at 0.1642 0.7500 0.8935; neighbours 3 Bi at 2.68–3.01 Å, 2 Pb at 3.38 Å
S ×2 at 0.7308 0.2500 0.2371; neighbours 3 In at 2.57–2.69 Å, 2 Pb at 3.05 Å
S ×2 at 0.1344 0.7500 0.3522; neighbours 3 Bi at 2.90 Å, 2 Pb at 3.06 Å
S ×2 at 0.4541 0.7500 0.8044; neighbours 3 In at 2.61–2.71 Å, 2 Pb at 2.81–3.46 Å
S ×2 at 0.8164 0.7500 0.3652; neighbours 2 In at 2.67 Å, 1 Bi at 2.72 Å, 1 Pb at 2.78 Å
S ×2 at 0.2883 0.7500 0.5201; neighbours 1 In at 2.53 Å, 2 Pb at 2.92 Å, 2 Bi at 2.98 Å
S ×2 at 0.3740 0.2500 0.6584; neighbours 3 In at 2.59–2.68 Å, 2 Pb at 3.36 Å, 1 Bi at 3.38 Å
S ×2 at 0.2350 0.2500 0.2083; neighbours 5 Bi at 2.84–3.34 Å, 1 Pb at 3.04 Å
S ×2 at 0.0513 0.7500 0.6969; neighbours 3 Bi at 2.61–3.01 Å, 2 Pb at 2.91 Å
S ×2 at 0.2871 0.7500 0.0627; neighbours 3 Bi at 2.66–3.01 Å, 2 Pb at 2.89 Å
S ×2 at 0.4611 0.7500 0.4328; neighbours 3 Bi at 2.72–2.83 Å, 2 Pb at 3.23 Å
S ×2 at 0.4590 0.7500 0.0580; neighbours 3 In at 2.57–2.64 Å, 2 Pb at 3.19 Å
S ×2 at 0.6000 0.2500 0.7495; neighbours 1 Bi at 2.75 Å, 4 Pb at 2.78–3.06 Å
S ×2 at 0.3136 0.2500 0.3863; neighbours 3 Bi at 2.69–2.78 Å, 1 Pb at 2.83 Å
S ×2 at 0.9191 0.2500 0.4904; neighbours 3 Bi at 2.67–2.99 Å, 2 Pb at 3.17 Å
Volume 775.4 Å³ per formula unit, formation energy -13.69 eV per formula unit

### Na2Co3O4
Space group C2/c (No. 15), 36 atoms in the conventional cell
Cell: a = 14.690 Å, b = 5.475 Å, c = 5.653 Å, β = 107.04 °
Na ×8 at 0.4003 0.4258 0.5691; neighbours 5 O at 2.27–2.73 Å
Co ×8 at 0.3104 0.0989 0.9013; neighbours 4 O at 1.94–2.03 Å
Co ×4 at 0.0000 0.4646 0.7500; neighbours 4 O at 1.99–2.02 Å
O ×8 at 0.4432 0.2104 0.9332; neighbours 3 Co at 1.99–2.02 Å, 3 Na at 2.29–2.59 Å
O ×8 at 0.3072 0.7854 0.7404; neighbours 3 Co at 1.94–2.03 Å, 2 Na at 2.27–2.73 Å
Volume 108.7 Å³ per formula unit, formation energy -11.76 eV per formula unit

### Rb2AuBr
Space group P4/mmm (No. 123), 4 atoms in the conventional cell
Cell: a = 5.779 Å, c = 4.044 Å
Rb ×2 at 0.0000 0.5000 0.0000; neighbours 4 Au at 3.53 Å, 4 Br at 3.53 Å
Au ×1 at 0.5000 0.5000 0.5000; neighbours 8 Rb at 3.53 Å
Br ×1 at 0.0000 0.0000 0.5000; neighbours 8 Rb at 3.53 Å
Volume 135.1 Å³ per formula unit, formation energy -4.16 eV per formula unit

### Sr2HoReO6
Space group Fm-3m (No. 225), 40 atoms in the conventional cell
Cell: a = 8.234 Å
Sr ×8 at 0.7500 0.2500 0.7500; neighbours 12 O at 2.91 Å
Ho ×4 at 0.0000 0.0000 0.5000; neighbours 6 O at 2.17 Å
Re ×4 at 0.5000 0.0000 0.5000; neighbours 6 O at 1.95 Å
O ×24 at 0.5000 0.7637 0.5000; neighbours 1 Re at 1.95 Å, 1 Ho at 2.17 Å, 4 Sr at 2.91 Å
Volume 139.6 Å³ per formula unit, formation energy -28.69 eV per formula unit

### Lu3Tl5
Space group Cmcm (No. 63), 32 atoms in the conventional cell
Cell: a = 9.684 Å, b = 7.986 Å, c = 10.144 Å
Lu ×4 at 0.0000 0.6029 0.2500; neighbours 9 Tl at 3.02–3.35 Å, 8 Lu at 3.88–4.53 Å
Lu ×8 at 0.2916 0.5000 0.5000; neighbours 10 Tl at 3.14–3.40 Å, 7 Lu at 3.88–4.53 Å
Tl ×4 at 0.0000 0.9962 0.2500; neighbours 5 Lu at 3.14–3.24 Å, 6 Tl at 3.15–3.25 Å
Tl ×8 at 0.0000 0.2998 0.0374; neighbours 6 Lu at 3.02–3.27 Å, 4 Tl at 3.06–3.29 Å
Tl ×8 at 0.7769 0.2830 0.2500; neighbours 6 Lu at 3.04–3.40 Å, 4 Tl at 3.06–3.18 Å
Volume 196.1 Å³ per formula unit, formation energy -3.14 eV per formula unit

### Ca4I6O
Space group P6_3mc (No. 186), 22 atoms in the conventional cell
Cell: a = 10.111 Å, c = 7.668 Å
Ca ×6 at 0.2090 0.7910 0.9840; neighbours 1 O at 2.29 Å, 7 I at 3.14–3.45 Å
Ca ×2 at 0.3333 0.6667 0.5995; neighbours 1 O at 2.23 Å, 9 I at 3.26–3.88 Å
I ×6 at 0.1336 0.8664 0.6123; neighbours 4 Ca at 3.14–3.50 Å
I ×6 at 0.4623 0.9246 0.2933; neighbours 6 Ca at 3.25–3.88 Å
O ×2 at 0.3333 0.6667 0.8909; neighbours 4 Ca at 2.23–2.29 Å
Volume 339.5 Å³ per formula unit, formation energy -22.62 eV per formula unit